# Crystal structures (calculated, from a machine-learned potential, ±0.7 kcal/mol per atom)

Nd2BiO2
Space group I4/mmm (No. 139), 10 atoms in the conventional cell
Cell: a = 3.965 Å, c = 13.501 Å
Nd ×4 at 0.0000 0.0000 0.6629; neighbours 4 O at 2.30 Å
Bi ×2 at 0.0000 0.0000 0.0000
O ×4 at 0.5000 0.0000 0.7500; neighbours 4 Nd at 2.30 Å
Volume 106.1 Å³ per formula unit, formation energy −336 kcal/mol

---

VP2NCl10O
Space group Pbca (No. 61), 120 atoms in the conventional cell
Cell: a = 9.650 Å, b = 15.735 Å, c = 19.556 Å
V ×8 at 0.7986 0.0911 0.3710; neighbours 1 O at 1.57 Å, 4 Cl at 2.25–2.27 Å
P ×8 at 0.6472 0.1436 0.6540; neighbours 1 N at 1.56 Å, 3 Cl at 1.95–1.97 Å
P ×8 at 0.1957 0.7796 0.9077; neighbours 1 N at 1.56 Å, 3 Cl at 1.95–1.97 Å
N ×8 at 0.1791 0.2194 0.8945; neighbours 2 P at 1.56 Å
Cl ×8 at 0.3802 0.1679 0.3244; neighbours 1 P at 1.97 Å
Cl ×8 at 0.3853 0.6796 0.7511; neighbours 1 P at 1.96 Å
Cl ×8 at 0.0082 0.1080 0.3201; neighbours 1 V at 2.27 Å
Cl ×8 at 0.7915 0.2668 0.8828; neighbours 1 V at 2.25 Å
Cl ×8 at 0.1592 0.0814 0.0361; neighbours 1 V at 2.27 Å
Cl ×8 at 0.5175 0.5830 0.8765; neighbours 1 P at 1.95 Å
Cl ×8 at 0.7490 0.1281 0.0316; neighbours 1 P at 1.95 Å
Cl ×8 at 0.3711 0.5425 0.6033; neighbours 1 V at 2.27 Å
Cl ×8 at 0.9603 0.2787 0.0487; neighbours 1 P at 1.96 Å
Cl ×8 at 0.2032 0.5589 0.8404; neighbours 1 P at 1.97 Å
O ×8 at 0.6982 0.0748 0.3094; neighbours 1 V at 1.57 Å
Volume 371.2 Å³ per formula unit, formation energy −352 kcal/mol

---

Rb2NaMoCl6
Space group Fm-3m (No. 225), 40 atoms in the conventional cell
Cell: a = 10.195 Å
Rb ×8 at 0.2500 0.7500 0.2500; neighbours 12 Cl at 3.61 Å
Na ×4 at 0.0000 0.0000 0.5000; neighbours 6 Cl at 2.67 Å
Mo ×4 at 0.0000 0.0000 0.0000; neighbours 6 Cl at 2.43 Å
Cl ×24 at 0.2386 0.0000 0.0000; neighbours 1 Mo at 2.43 Å, 1 Na at 2.67 Å, 4 Rb at 3.61 Å
Volume 264.9 Å³ per formula unit, formation energy −418 kcal/mol

---

Rb2LiNdB2O6
Space group Pbcm (No. 57), 48 atoms in the conventional cell
Cell: a = 7.055 Å, b = 9.628 Å, c = 10.074 Å
Rb ×8 at 0.7802 0.9148 0.4435; neighbours 10 O at 2.81–3.51 Å
Li ×4 at 0.9514 0.6498 0.2500; neighbours 4 O at 1.83–1.96 Å
Nd ×4 at 0.3631 0.7611 0.2500; neighbours 8 O at 2.36–2.61 Å
B ×4 at 0.1922 0.7500 0.5000; neighbours 3 O at 1.37–1.40 Å
B ×4 at 0.3411 0.0598 0.2500; neighbours 3 O at 1.37 Å
O ×4 at 0.5220 0.0057 0.2500; neighbours 1 B at 1.38 Å, 2 Nd at 2.59–2.61 Å, 2 Rb at 2.81 Å
O ×4 at 0.3900 0.7500 0.5000; neighbours 1 B at 1.40 Å, 2 Nd at 2.53 Å, 4 Rb at 3.23–3.49 Å
O ×4 at 0.6873 0.7021 0.2500; neighbours 1 B at 1.38 Å, 1 Li at 1.93 Å, 1 Nd at 2.36 Å, 4 Rb at 2.90–3.35 Å
O ×4 at 0.1865 0.9733 0.2500; neighbours 1 B at 1.37 Å, 1 Li at 1.96 Å, 1 Nd at 2.39 Å, 4 Rb at 3.28–3.51 Å
O ×8 at 0.1009 0.6942 0.1071; neighbours 1 B at 1.37 Å, 1 Li at 1.83 Å, 1 Nd at 2.43 Å, 3 Rb at 2.86–3.15 Å
Volume 171.1 Å³ per formula unit, formation energy −776 kcal/mol